Relaxed crystal structure (calculated, ±1.5 kcal/mol per atom)

AcHg2In
Space group Fm-3m (No. 225), 16 atoms in the conventional cell
Cell: a = 7.512 Å
Ac ×4 at 0.0000 0.0000 0.0000; neighbours 8 Hg at 3.25 Å, 6 In at 3.76 Å, 12 Ac at 5.31 Å
In ×4 at 0.5000 0.5000 0.5000; neighbours 8 Hg at 3.25 Å, 6 Ac at 3.76 Å
Hg ×8 at 0.7500 0.2500 0.2500; neighbours 4 Ac at 3.25 Å, 4 In at 3.25 Å
Volume 106.0 Å³ per formula unit, formation energy -50 kcal/mol